Relaxed crystal structure (computed, from a machine-learned potential, ±0.03 eV/atom)

### MgZnLa2SbO6
Space group P1 (No. 1), 11 atoms in the conventional cell
Cell: a = 5.715 Å, b = 5.988 Å, c = 6.223 Å, α = 111.13 °, β = 116.33 °, γ = 93.45 °
La ×1 at 0.2826 0.8397 0.5866; neighbours 6 O at 2.26–3.30 Å
La ×1 at 0.6839 0.0271 0.3383; neighbours 6 O at 2.37–2.52 Å
Mg ×1 at 0.8934 0.6542 0.8413; neighbours 4 O at 1.95–2.04 Å
Zn ×1 at 0.3935 0.4512 0.8999; neighbours 4 O at 1.95–2.17 Å
Sb ×1 at 0.0520 0.2556 0.0941; neighbours 2 O at 2.00 Å
O ×1 at 0.6020 0.7319 0.9148; neighbours 1 Zn at 1.95 Å, 1 Mg at 1.95 Å, 2 La at 2.39 Å
O ×1 at 0.2598 0.7098 0.1402; neighbours 1 Mg at 1.99 Å, 1 Zn at 2.17 Å, 2 La at 2.47–2.54 Å
O ×1 at 0.8794 0.7539 0.5638; neighbours 1 Mg at 1.99 Å, 2 La at 2.26–2.52 Å
O ×1 at 0.3795 0.2102 0.0563; neighbours 1 Sb at 2.01 Å, 1 Zn at 2.03 Å, 2 La at 2.49–2.74 Å
O ×1 at 0.1618 0.1861 0.5393; neighbours 1 Zn at 1.96 Å, 2 La at 2.30–2.39 Å
O ×1 at 0.7872 0.2948 0.7752; neighbours 1 Sb at 2.00 Å, 1 Mg at 2.04 Å, 2 La at 2.37–3.30 Å
Volume 171.8 Å³ per formula unit, formation energy -2.464 eV/atom

Relaxed crystal structures (±0.7 kcal/mol per atom)

Sr6Mg7La14Ti13O60
Space group P1 (No. 1), 100 atoms in the conventional cell
Cell: a = 5.538 Å, b = 5.541 Å, c = 39.139 Å, α = 89.96 °, β = 89.98 °, γ = 89.81 °
Sr: neighbours 12 O at 2.50–3.22 Å
La: neighbours 12 O at 2.34–3.38 Å
Mg: neighbours 6 O at 1.99–2.09 Å
Ti: neighbours 6 O at 1.82–2.10 Å
O: neighbours 0 to 2 Ti at 1.82–2.10 Å, 0 to 4 Sr at 2.50–3.22 Å, 0 to 4 La at 2.34–3.38 Å, 0 to 2 Mg at 1.99–2.09 Å
Volume 1201.1 Å³ per formula unit, formation energy -8197 kcal/mol

---

Sr2MgLa2Ti3O12
Space group Pc (No. 7), 40 atoms in the conventional cell
Cell: a = 15.559 Å, b = 5.533 Å, c = 5.536 Å, β = 90.19 °
Sr ×2 at 0.1234 0.7508 0.0177; neighbours 12 O at 2.54–3.05 Å
Sr ×2 at 0.8774 0.2492 0.5033; neighbours 12 O at 2.53–3.06 Å
La ×2 at 0.6177 0.7563 0.9647; neighbours 12 O at 2.32–3.24 Å
La ×2 at 0.3828 0.2535 0.5230; neighbours 12 O at 2.30–3.21 Å
Mg ×2 at 0.5000 0.7492 0.4963; neighbours 6 O at 2.00–2.07 Å
Ti ×2 at 0.0003 0.7494 0.5174; neighbours 6 O at 1.88–2.05 Å
Ti ×2 at 0.7506 0.2565 0.9802; neighbours 6 O at 1.88–2.08 Å
Ti ×2 at 0.2496 0.2463 0.0202; neighbours 6 O at 1.87–2.07 Å
O ×2 at 0.8757 0.7927 0.4965; neighbours 2 Ti at 1.96 Å, 4 Sr at 2.53–3.01 Å
O ×2 at 0.3684 0.8088 0.4910; neighbours 1 Ti at 1.88 Å, 1 Mg at 2.07 Å, 4 La at 2.48–3.09 Å
O ×2 at 0.2359 0.0151 0.2629; neighbours 2 Ti at 1.87–2.04 Å, 2 Sr at 2.60–2.65 Å, 2 La at 3.00–3.04 Å
O ×2 at 0.7350 0.9812 0.2311; neighbours 2 Ti at 1.92–2.08 Å, 2 La at 2.65–2.67 Å, 2 Sr at 2.85–3.06 Å
O ×2 at 0.0101 0.0067 0.2528; neighbours 2 Ti at 1.88–2.05 Å, 4 Sr at 2.61–2.86 Å
O ×2 at 0.5150 0.9513 0.1975; neighbours 2 Mg at 2.01 Å, 4 La at 2.32–3.21 Å
O ×2 at 0.6315 0.3112 0.0084; neighbours 1 Ti at 1.88 Å, 1 Mg at 2.07 Å, 4 La at 2.48–3.09 Å
O ×2 at 0.1241 0.2925 0.9938; neighbours 2 Ti at 1.94–1.97 Å, 4 Sr at 2.54–3.00 Å
O ×2 at 0.2637 0.5109 0.2376; neighbours 2 Ti at 1.91–2.07 Å, 2 La at 2.56–2.82 Å, 2 Sr at 2.83–3.05 Å
O ×2 at 0.7643 0.4829 0.2672; neighbours 2 Ti at 1.88–2.03 Å, 2 Sr at 2.54–2.73 Å, 2 La at 2.86–3.20 Å
O ×2 at 0.9900 0.5035 0.2423; neighbours 2 Ti at 1.88–2.05 Å, 4 Sr at 2.58–2.93 Å
O ×2 at 0.4847 0.4512 0.2960; neighbours 2 Mg at 2.00 Å, 4 La at 2.30–3.24 Å
Volume 238.3 Å³ per formula unit, formation energy -1624 kcal/mol